# Relaxed crystal structures (calculated, ±0.7 kcal/mol per atom)

### LiCr3P6O20
Space group P1 (No. 1), 60 atoms in the conventional cell
Cell: a = 8.096 Å, b = 8.423 Å, c = 12.412 Å, α = 91.58 °, β = 92.03 °, γ = 108.96 °
Li ×1 at 0.0347 0.7734 0.9191; neighbours 4 O at 1.91–2.07 Å
Li ×1 at 0.1882 0.4322 0.4403; neighbours 5 O at 1.95–2.46 Å
Cr ×1 at 0.6378 0.6772 0.9887; neighbours 5 O at 1.87–2.13 Å
Cr ×1 at 0.2503 0.6625 0.8006; neighbours 6 O at 1.92–2.09 Å
Cr ×1 at 0.1682 0.7253 0.3020; neighbours 6 O at 1.91–2.13 Å
Cr ×1 at 0.6577 0.2174 0.2034; neighbours 6 O at 1.92–1.99 Å
Cr ×1 at 0.7064 0.1825 0.7077; neighbours 6 O at 1.91–1.98 Å
Cr ×1 at 0.1531 0.1010 0.4861; neighbours 5 O at 1.90–2.11 Å
P ×1 at 0.6027 0.8697 0.2973; neighbours 4 O at 1.49–1.58 Å
P ×1 at 0.8469 0.5702 0.6972; neighbours 4 O at 1.48–1.57 Å
P ×1 at 0.6964 0.8094 0.7954; neighbours 4 O at 1.46–1.58 Å
P ×1 at 0.7573 0.6175 0.2164; neighbours 4 O at 1.50–1.59 Å
P ×1 at 0.6071 0.2759 0.9434; neighbours 4 O at 1.49–1.62 Å
P ×1 at 0.7740 0.1400 0.4441; neighbours 4 O at 1.49–1.61 Å
P ×1 at 0.1328 0.7318 0.5649; neighbours 4 O at 1.50–1.61 Å
P ×1 at 0.2567 0.6280 0.0664; neighbours 4 O at 1.51–1.61 Å
P ×1 at 0.0897 0.3605 0.1974; neighbours 4 O at 1.47–1.57 Å
P ×1 at 0.3247 0.0731 0.7999; neighbours 4 O at 1.49–1.57 Å
P ×1 at 0.1466 0.2855 0.7078; neighbours 4 O at 1.48–1.61 Å
P ×1 at 0.2658 0.1389 0.2909; neighbours 4 O at 1.47–1.60 Å
O ×1 at 0.9881 0.6096 0.7856; neighbours 1 P at 1.51 Å, 1 Cr at 2.02 Å, 1 Li at 2.07 Å
O ×1 at 0.6642 0.9836 0.2061; neighbours 1 P at 1.50 Å, 1 Cr at 1.99 Å
O ×1 at 0.7101 0.9630 0.7393; neighbours 1 P at 1.46 Å, 1 Cr at 1.91 Å
O ×1 at 0.9193 0.6480 0.2874; neighbours 1 P at 1.50 Å, 1 Cr at 1.91 Å
O ×1 at 0.9389 0.6101 0.5870; neighbours 2 P at 1.57–1.61 Å
O ×1 at 0.7216 0.9463 0.4025; neighbours 2 P at 1.58–1.61 Å
O ×1 at 0.8184 0.8153 0.8944; neighbours 1 P at 1.54 Å, 1 Li at 1.91 Å, 1 Cr at 1.99 Å
O ×1 at 0.7962 0.7047 0.1091; neighbours 1 P at 1.53 Å, 1 Cr at 1.89 Å
O ×1 at 0.6376 0.7006 0.2812; neighbours 2 P at 1.55–1.59 Å
O ×1 at 0.7429 0.6983 0.7047; neighbours 2 P at 1.57 Å
O ×1 at 0.2511 0.8961 0.8376; neighbours 1 P at 1.51 Å, 1 Cr at 2.01 Å, 1 Li at 2.04 Å
O ×1 at 0.7062 0.4063 0.6858; neighbours 1 P at 1.48 Å, 1 Cr at 1.91 Å
O ×1 at 0.9013 0.3141 0.1721; neighbours 1 P at 1.47 Å, 1 Cr at 1.93 Å
O ×1 at 0.4173 0.8273 0.3271; neighbours 1 P at 1.49 Å, 1 Cr at 1.93 Å
O ×1 at 0.6390 0.4393 0.2034; neighbours 1 P at 1.50 Å, 1 Cr at 1.92 Å
O ×1 at 0.5159 0.7193 0.8426; neighbours 1 P at 1.55 Å, 2 Cr at 2.09–2.13 Å
O ×1 at 0.9580 0.2674 0.6987; neighbours 1 P at 1.48 Å, 1 Cr at 1.94 Å
O ×1 at 0.1575 0.9702 0.3393; neighbours 1 P at 1.56 Å, 2 Cr at 2.11–2.13 Å
O ×1 at 0.6386 0.4641 0.9444; neighbours 1 P at 1.52 Å, 1 Cr at 1.87 Å
O ×1 at 0.9763 0.1967 0.4466; neighbours 1 P at 1.55 Å, 1 Cr at 1.91 Å, 1 Li at 2.17 Å
O ×1 at 0.1222 0.9082 0.5692; neighbours 1 P at 1.52 Å, 1 Cr at 1.90 Å
O ×1 at 0.4531 0.6737 0.0763; neighbours 1 P at 1.51 Å, 1 Cr at 1.87 Å
O ×1 at 0.7080 0.2337 0.3609; neighbours 1 P at 1.50 Å, 1 Cr at 1.97 Å
O ×1 at 0.1856 0.7265 0.1447; neighbours 1 P at 1.51 Å, 1 Cr at 1.96 Å
O ×1 at 0.2595 0.7049 0.6486; neighbours 1 P at 1.51 Å, 1 Cr at 1.93 Å
O ×1 at 0.7182 0.2265 0.8631; neighbours 1 P at 1.50 Å, 1 Cr at 1.95 Å
O ×1 at 0.6953 0.1371 0.5508; neighbours 1 P at 1.49 Å, 1 Cr at 1.97 Å
O ×1 at 0.1877 0.6359 0.9532; neighbours 1 P at 1.51 Å, 1 Cr at 1.98 Å, 1 Li at 1.99 Å
O ×1 at 0.1650 0.6687 0.4557; neighbours 1 P at 1.50 Å, 1 Cr at 1.98 Å, 1 Li at 2.07 Å
O ×1 at 0.6104 0.1976 0.0490; neighbours 1 P at 1.49 Å, 1 Cr at 1.93 Å
O ×1 at 0.1692 0.4865 0.2895; neighbours 1 P at 1.51 Å, 1 Li at 1.95 Å, 1 Cr at 2.02 Å
O ×1 at 0.4478 0.1002 0.7107; neighbours 1 P at 1.49 Å, 1 Cr at 1.98 Å
O ×1 at 0.2555 0.4382 0.7747; neighbours 1 P at 1.51 Å, 1 Cr at 1.92 Å
O ×1 at 0.4071 0.1271 0.2236; neighbours 1 P at 1.47 Å, 1 Cr at 1.95 Å
O ×1 at 0.4048 0.1949 0.8994; neighbours 2 P at 1.56–1.62 Å
O ×1 at 0.1881 0.4322 0.0933; neighbours 2 P at 1.57–1.61 Å
O ×1 at 0.3061 0.2581 0.3914; neighbours 1 P at 1.53 Å, 1 Cr at 1.95 Å, 1 Li at 2.08 Å
O ×1 at 0.2242 0.2746 0.5983; neighbours 1 P at 1.53 Å, 1 Cr at 1.92 Å, 1 Li at 2.46 Å
O ×1 at 0.1585 0.1235 0.7692; neighbours 2 P at 1.57–1.61 Å
O ×1 at 0.1329 0.1941 0.2147; neighbours 2 P at 1.57–1.60 Å
Volume 399.6 Å³ per formula unit, formation energy -1684 kcal/mol

---

### LiCrP4O12
Space group P2_12_12_1 (No. 19), 72 atoms in the conventional cell
Cell: a = 8.955 Å, b = 9.254 Å, c = 10.047 Å
Li ×4 at 0.6420 0.7514 0.8311; neighbours 4 O at 1.79–2.13 Å
Cr ×4 at 0.5042 0.2656 0.2927; neighbours 6 O at 1.97–2.00 Å
P ×4 at 0.2981 0.0386 0.1054; neighbours 4 O at 1.48–1.57 Å
P ×4 at 0.4963 0.5597 0.6160; neighbours 4 O at 1.46–1.62 Å
P ×4 at 0.5015 0.4838 0.0152; neighbours 4 O at 1.48–1.59 Å
P ×4 at 0.3034 0.5474 0.3858; neighbours 4 O at 1.48–1.57 Å
O ×4 at 0.3656 0.4465 0.9225; neighbours 2 P at 1.56 Å
O ×4 at 0.8237 0.8531 0.7311; neighbours 1 P at 1.50 Å, 1 Cr at 1.99 Å, 1 Li at 2.13 Å
O ×4 at 0.5295 0.9048 0.8726; neighbours 1 P at 1.46 Å, 1 Li at 1.79 Å
O ×4 at 0.6455 0.6382 0.2903; neighbours 1 P at 1.48 Å, 1 Cr at 1.97 Å
O ×4 at 0.8491 0.4125 0.0362; neighbours 2 P at 1.56–1.62 Å
O ×4 at 0.6220 0.1237 0.9914; neighbours 2 P at 1.57–1.62 Å
O ×4 at 0.5069 0.3825 0.1290; neighbours 1 P at 1.48 Å, 1 Cr at 1.97 Å
O ×4 at 0.8287 0.6195 0.8710; neighbours 1 P at 1.51 Å, 1 Cr at 2.00 Å, 1 Li at 2.11 Å
O ×4 at 0.4998 0.1582 0.7703; neighbours 1 P at 1.46 Å, 1 Li at 1.84 Å
O ×4 at 0.5087 0.6417 0.0449; neighbours 1 P at 1.49 Å, 1 Cr at 2.00 Å
O ×4 at 0.8516 0.1048 0.6325; neighbours 1 P at 1.48 Å, 1 Cr at 1.97 Å
O ×4 at 0.6249 0.4425 0.9086; neighbours 2 P at 1.57–1.59 Å
Volume 208.1 Å³ per formula unit, formation energy -1017 kcal/mol

---

### LiCr2P3O13
Space group P2_1/c (No. 14), 76 atoms in the conventional cell
Cell: a = 6.124 Å, b = 21.224 Å, c = 8.498 Å, β = 127.45 °
Li ×4 at 0.0055 0.3545 0.3061; neighbours 4 O at 1.95–2.34 Å
Cr ×4 at 0.5655 0.0652 0.2794; neighbours 6 O at 1.55–2.40 Å
Cr ×4 at 0.7107 0.7943 0.4461; neighbours 6 O at 1.57–1.98 Å
P ×4 at 0.0062 0.8967 0.7948; neighbours 4 O at 1.50–1.59 Å
P ×4 at 0.3275 0.7051 0.0707; neighbours 4 O at 1.52–1.55 Å
P ×4 at 0.4643 0.0834 0.8386; neighbours 4 O at 1.50–1.62 Å
O ×4 at 0.0727 0.1686 0.2943; neighbours 1 P at 1.51 Å, 1 Cr at 1.92 Å
O ×4 at 0.6721 0.5913 0.5635; neighbours 1 P at 1.50 Å, 1 Li at 1.95 Å, 1 Cr at 2.40 Å
O ×4 at 0.0131 0.7935 0.4311; neighbours 1 P at 1.53 Å, 1 Cr at 1.93 Å, 1 Li at 2.34 Å
O ×4 at 0.3240 0.3823 0.1448; neighbours 1 P at 1.50 Å, 1 Cr at 1.98 Å
O ×4 at 0.2157 0.4330 0.7186; neighbours 1 P at 1.50 Å, 1 Cr at 1.87 Å
O ×4 at 0.7661 0.3843 0.4750; neighbours 2 P at 1.59–1.62 Å
O ×4 at 0.3845 0.6883 0.9210; neighbours 1 P at 1.55 Å, 1 Cr at 1.91 Å, 1 Li at 2.16 Å
O ×4 at 0.5338 0.2670 0.3255; neighbours 1 P at 1.52 Å, 1 Cr at 1.92 Å
O ×4 at 0.1344 0.5605 0.2286; neighbours 1 P at 1.52 Å, 1 Cr at 1.88 Å
O ×4 at 0.4347 0.8461 0.7287; neighbours 1 P at 1.53 Å, 1 Cr at 1.88 Å
O ×4 at 0.4715 0.5159 0.6780; neighbours 1 P at 1.52 Å, 1 Cr at 1.85 Å
O ×4 at 0.7354 0.4444 0.0063; neighbours 1 Cr at 1.55 Å
O ×4 at 0.2213 0.2261 0.9644; neighbours 1 Cr at 1.57 Å, 1 Li at 2.08 Å
Volume 219.2 Å³ per formula unit, formation energy -965 kcal/mol

---

### Li3CrP2O9
Space group P1 (No. 1), 30 atoms in the conventional cell
Cell: a = 6.743 Å, b = 6.968 Å, c = 7.748 Å, α = 88.99 °, β = 65.05 °, γ = 87.47 °
Li ×1 at 0.9311 0.2457 0.1789; neighbours 4 O at 1.81–2.40 Å
Li ×1 at 0.9976 0.5084 0.5011; neighbours 6 O at 2.04–2.27 Å
Li ×1 at 0.4228 0.6700 0.2519; neighbours 3 O at 1.81–2.06 Å
Li ×1 at 0.5653 0.3349 0.7515; neighbours 3 O at 1.83–2.09 Å
Li ×1 at 0.7635 0.0040 0.9967; neighbours 6 O at 2.01–2.35 Å
Li ×1 at 0.1345 0.7498 0.8183; neighbours 4 O at 1.84–2.34 Å
Cr ×1 at 0.0069 0.0081 0.4840; neighbours 6 O at 1.70–2.00 Å
Cr ×1 at 0.4910 0.9916 0.5140; neighbours 6 O at 1.81–1.95 Å
P ×1 at 0.8692 0.7054 0.2565; neighbours 4 O at 1.49–1.60 Å
P ×1 at 0.3959 0.2375 0.1995; neighbours 4 O at 1.49–1.63 Å
P ×1 at 0.6228 0.7640 0.8008; neighbours 4 O at 1.49–1.61 Å
P ×1 at 0.1143 0.2949 0.7423; neighbours 4 O at 1.49–1.59 Å
O ×1 at 0.8889 0.4917 0.2624; neighbours 1 P at 1.49 Å, 2 Li at 1.81–2.27 Å
O ×1 at 0.3612 0.2183 0.6428; neighbours 1 P at 1.58 Å, 1 Cr at 1.86 Å, 1 Li at 2.09 Å
O ×1 at 0.8213 0.8971 0.7379; neighbours 1 P at 1.56 Å, 1 Cr at 2.00 Å, 1 Li at 2.02 Å
O ×1 at 0.2161 0.9130 0.5307; neighbours 2 Cr at 1.70–1.91 Å, 1 Li at 2.34 Å
O ×1 at 0.7650 0.0759 0.4747; neighbours 2 Cr at 1.71–1.86 Å, 1 Li at 2.40 Å
O ×1 at 0.6209 0.7704 0.3707; neighbours 1 P at 1.58 Å, 1 Cr at 1.87 Å, 1 Li at 2.06 Å
O ×1 at 0.5452 0.1157 0.2713; neighbours 1 P at 1.56 Å, 1 Cr at 1.95 Å, 1 Li at 2.15 Å
O ×1 at 0.3174 0.4247 0.3028; neighbours 1 P at 1.50 Å, 2 Li at 1.85–2.12 Å
O ×1 at 0.5196 0.7659 0.0128; neighbours 1 P at 1.49 Å, 2 Li at 1.81–2.35 Å
O ×1 at 0.0009 0.7724 0.3732; neighbours 1 P at 1.60 Å, 1 Cr at 1.88 Å, 1 Li at 2.07 Å
O ×1 at 0.9991 0.2360 0.6103; neighbours 1 P at 1.59 Å, 1 Cr at 1.87 Å, 1 Li at 2.07 Å
O ×1 at 0.4479 0.8633 0.7320; neighbours 1 P at 1.61 Å, 1 Cr at 1.81 Å, 1 Li at 2.12 Å
O ×1 at 0.1733 0.1197 0.2614; neighbours 1 P at 1.63 Å, 1 Cr at 1.80 Å, 1 Li at 2.14 Å
O ×1 at 0.1141 0.5086 0.7367; neighbours 1 P at 1.49 Å, 2 Li at 1.84–2.27 Å
O ×1 at 0.0002 0.1940 0.9281; neighbours 1 P at 1.50 Å, 2 Li at 1.84–2.01 Å
O ×1 at 0.6884 0.5744 0.6989; neighbours 1 P at 1.50 Å, 2 Li at 1.86–2.04 Å
O ×1 at 0.5051 0.2360 0.9881; neighbours 1 P at 1.49 Å, 2 Li at 1.83–2.35 Å
O ×1 at 0.9498 0.8084 0.0698; neighbours 1 P at 1.50 Å, 2 Li at 1.86–2.04 Å
Volume 164.9 Å³ per formula unit, formation energy -804 kcal/mol

---

### Li3Cr2P5O16
Space group P2/c (No. 13), 52 atoms in the conventional cell
Cell: a = 5.032 Å, b = 6.966 Å, c = 17.606 Å, β = 92.19 °
Li ×4 at 0.2662 0.3259 0.0369; neighbours 4 O at 1.97–2.19 Å
Li ×2 at 0.5000 0.0173 0.7500; neighbours 4 O at 2.00–2.11 Å
Cr ×4 at 0.7369 0.1688 0.9129; neighbours 6 O at 2.05–2.40 Å
P ×4 at 0.7814 0.8672 0.5916; neighbours 4 O at 1.50–1.62 Å
P ×4 at 0.7290 0.4646 0.6241; neighbours 4 O at 1.49–1.58 Å
P ×2 at 0.0000 0.2396 0.7500; neighbours 4 O at 1.49–1.57 Å
O ×4 at 0.6162 0.8018 0.5219; neighbours 1 P at 1.53 Å, 1 Li at 2.00 Å, 1 Cr at 2.05 Å
O ×4 at 0.9332 0.9076 0.9280; neighbours 1 P at 1.52 Å, 1 Li at 2.02 Å, 1 Cr at 2.08 Å
O ×4 at 0.1028 0.3850 0.9361; neighbours 1 P at 1.49 Å, 1 Li at 1.97 Å, 1 Cr at 2.40 Å
O ×4 at 0.4344 0.5547 0.1095; neighbours 1 P at 1.50 Å, 1 Cr at 2.14 Å, 1 Li at 2.19 Å
O ×4 at 0.6458 0.9871 0.1394; neighbours 1 P at 1.50 Å, 1 Li at 2.11 Å, 1 Cr at 2.37 Å
O ×4 at 0.8019 0.3220 0.1452; neighbours 2 P at 1.57–1.62 Å
O ×4 at 0.1754 0.8692 0.1992; neighbours 1 P at 1.49 Å, 1 Li at 2.00 Å, 1 Cr at 2.06 Å
O ×4 at 0.8050 0.6220 0.2051; neighbours 2 P at 1.57 Å
Volume 308.4 Å³ per formula unit, formation energy -1482 kcal/mol

---

### Li4CrP2O9
Space group Pc (No. 7), 160 atoms in the conventional cell
Cell: a = 12.428 Å, b = 7.090 Å, c = 18.971 Å, β = 98.58 °
Li: neighbours 4 to 5 O at 1.83–2.48 Å
Cr: neighbours 6 O at 1.71–2.03 Å
P: neighbours 4 O at 1.51–1.57 Å
O: neighbours 0 to 1 P at 1.51–1.57 Å, 0 to 2 Cr at 1.71–2.03 Å, 1 to 3 Li at 1.83–2.48 Å
Volume 165.3 Å³ per formula unit, formation energy -924 kcal/mol